# Crystal structures (computed, ±0.03 eV/atom)

### Li2Cu2F7
Space group P1 (No. 1), 44 atoms in the conventional cell
Cell: a = 5.008 Å, b = 7.246 Å, c = 12.694 Å, α = 85.52 °, β = 88.81 °, γ = 89.82 °
Li ×1 at 0.1444 0.1316 0.4676; neighbours 4 F at 1.81–1.99 Å
Li ×1 at 0.7960 0.1603 0.1454; neighbours 6 F at 1.82–2.25 Å
Li ×1 at 0.2843 0.3374 0.8578; neighbours 6 F at 1.86–2.33 Å
Li ×1 at 0.7678 0.4230 0.5794; neighbours 4 F at 1.92–2.03 Å
Li ×1 at 0.2813 0.5782 0.4243; neighbours 4 F at 1.90–2.03 Å
Li ×1 at 0.7804 0.6693 0.1409; neighbours 6 F at 1.84–2.33 Å
Li ×1 at 0.2780 0.8406 0.8586; neighbours 6 F at 1.87–2.35 Å
Li ×1 at 0.6474 0.8711 0.5340; neighbours 4 F at 1.81–2.03 Å
Cu ×1 at 0.7671 0.0377 0.8954; neighbours 6 F at 1.91–2.14 Å
Cu ×1 at 0.2509 0.0950 0.6808; neighbours 6 F at 1.84–1.94 Å
Cu ×1 at 0.7813 0.4057 0.3175; neighbours 6 F at 1.84–1.97 Å
Cu ×1 at 0.2949 0.4606 0.1051; neighbours 6 F at 1.85–1.94 Å
Cu ×1 at 0.7788 0.5388 0.8942; neighbours 6 F at 1.91–2.19 Å
Cu ×1 at 0.2532 0.5959 0.6815; neighbours 6 F at 1.84–1.96 Å
Cu ×1 at 0.7693 0.9038 0.3178; neighbours 6 F at 1.84–1.95 Å
Cu ×1 at 0.2778 0.9648 0.1072; neighbours 6 F at 1.87–2.11 Å
F ×1 at 0.0677 0.9975 0.2359; neighbours 2 Cu at 1.90–1.95 Å, 1 Li at 2.10 Å
F ×1 at 0.4297 0.0702 0.5543; neighbours 2 Li at 1.84–1.85 Å, 1 Cu at 1.84 Å
F ×1 at 0.6566 0.1572 0.3091; neighbours 2 Cu at 1.92 Å, 1 Li at 2.18 Å
F ×1 at 0.4517 0.2290 0.1094; neighbours 2 Cu at 1.85–2.11 Å, 1 Li at 1.85 Å
F ×1 at 0.9736 0.0579 0.0380; neighbours 1 Li at 1.82 Å, 2 Cu at 1.87–2.12 Å
F ×1 at 0.0846 0.1212 0.8181; neighbours 2 Cu at 1.92 Å, 2 Li at 1.97–2.28 Å
F ×1 at 0.9653 0.1884 0.6024; neighbours 1 Cu at 1.86 Å, 2 Li at 1.97–1.99 Å
F ×1 at 0.9714 0.3791 0.1818; neighbours 2 Li at 1.91–2.33 Å, 2 Cu at 1.94–1.97 Å
F ×1 at 0.0922 0.3456 0.3867; neighbours 2 Li at 1.81–2.03 Å, 1 Cu at 1.84 Å
F ×1 at 0.6370 0.2918 0.8956; neighbours 1 Li at 1.86 Å, 2 Cu at 1.93–1.95 Å
F ×1 at 0.3879 0.3416 0.6915; neighbours 2 Cu at 1.93–1.96 Å, 1 Li at 2.16 Å
F ×1 at 0.5989 0.4342 0.4430; neighbours 1 Cu at 1.84 Å, 2 Li at 1.91–1.94 Å
F ×1 at 0.4905 0.5045 0.2307; neighbours 2 Cu at 1.94 Å, 1 Li at 2.14 Å
F ×1 at 0.6015 0.5664 0.0311; neighbours 1 Li at 1.88 Å, 2 Cu at 1.91–1.96 Å
F ×1 at 0.1250 0.4229 0.9789; neighbours 1 Li at 1.86 Å, 2 Cu at 1.87–2.19 Å
F ×1 at 0.9544 0.4976 0.7615; neighbours 2 Cu at 1.90–1.93 Å, 1 Li at 2.33 Å
F ×1 at 0.0885 0.5670 0.5552; neighbours 1 Cu at 1.84 Å, 2 Li at 1.90–1.92 Å
F ×1 at 0.9064 0.6597 0.3055; neighbours 2 Cu at 1.91–1.94 Å, 1 Li at 2.19 Å
F ×1 at 0.1368 0.6934 0.1040; neighbours 1 Li at 1.84 Å, 2 Cu at 1.86–2.10 Å
F ×1 at 0.5703 0.6569 0.6118; neighbours 2 Li at 1.81–2.03 Å, 1 Cu at 1.84 Å
F ×1 at 0.4042 0.6137 0.8164; neighbours 2 Li at 1.87–2.12 Å, 2 Cu at 1.90–2.19 Å
F ×1 at 0.4774 0.8137 0.3968; neighbours 1 Cu at 1.85 Å, 2 Li at 1.98–2.03 Å
F ×1 at 0.5997 0.8838 0.1821; neighbours 2 Li at 1.90–2.25 Å, 2 Cu at 1.95 Å
F ×1 at 0.4575 0.9394 0.9704; neighbours 1 Li at 1.88 Å, 2 Cu at 1.91–1.96 Å
F ×1 at 0.9132 0.7852 0.8929; neighbours 1 Li at 1.91 Å, 2 Cu at 1.91–1.97 Å
F ×1 at 0.1237 0.8443 0.6845; neighbours 2 Cu at 1.91 Å, 1 Li at 2.35 Å
F ×1 at 0.9370 0.9308 0.4435; neighbours 2 Li at 1.84–1.86 Å, 1 Cu at 1.84 Å
F ×1 at 0.5294 0.9933 0.7616; neighbours 2 Cu at 1.86–2.14 Å, 1 Li at 2.01 Å
Volume 114.8 Å³ per formula unit, formation energy -2.168 eV/atom

### Li6CuF8
Space group C2/m (No. 12), 30 atoms in the conventional cell
Cell: a = 9.866 Å, b = 5.578 Å, c = 5.817 Å, β = 121.85 °
Li ×4 at 0.3458 0.5000 0.0345; neighbours 4 F at 1.74–1.95 Å
Li ×2 at 0.5000 0.0000 0.5000; neighbours 6 F at 1.86–2.06 Å
Li ×2 at 0.5000 0.5000 0.5000; neighbours 6 F at 1.92–2.09 Å
Li ×4 at 0.2500 0.7500 0.5000; neighbours 6 F at 1.86–2.11 Å
Cu ×2 at 0.0000 0.5000 0.0000; neighbours 6 F at 1.94–2.28 Å
F ×8 at 0.0004 0.2541 0.2353; neighbours 1 Cu at 1.94 Å, 4 Li at 1.95–2.11 Å
F ×4 at 0.2217 0.5000 0.6826; neighbours 4 Li at 1.74–1.86 Å
F ×4 at 0.2717 0.5000 0.2709; neighbours 4 Li at 1.87–2.02 Å, 1 Cu at 2.28 Å
Volume 136.0 Å³ per formula unit, formation energy -2.883 eV/atom

### Li2Cu2F7
Space group P-1 (No. 2), 22 atoms in the conventional cell
Cell: a = 5.207 Å, b = 6.431 Å, c = 8.620 Å, α = 72.67 °, β = 72.93 °, γ = 83.58 °
Li ×2 at 0.0962 0.4294 0.2854; neighbours 4 F at 1.83–1.94 Å
Li ×2 at 0.5537 0.2434 0.3533; neighbours 5 F at 1.87–2.03 Å
Cu ×2 at 0.2763 0.0106 0.1764; neighbours 6 F at 1.83–2.24 Å
Cu ×2 at 0.7634 0.7897 0.3013; neighbours 6 F at 1.84–1.92 Å
F ×2 at 0.3737 0.2740 0.1800; neighbours 2 Li at 1.83–1.94 Å, 1 Cu at 1.83 Å
F ×2 at 0.1332 0.7423 0.1929; neighbours 2 Cu at 1.91 Å, 1 Li at 1.94 Å
F ×2 at 0.6539 0.9017 0.0998; neighbours 3 Cu at 1.90–2.20 Å
F ×2 at 0.8898 0.0731 0.2674; neighbours 2 Cu at 1.92–1.98 Å, 1 Li at 2.03 Å
F ×2 at 0.7248 0.5058 0.3042; neighbours 1 Cu at 1.85 Å, 2 Li at 1.87–1.91 Å
F ×2 at 0.1788 0.3046 0.4877; neighbours 1 Cu at 1.84 Å, 2 Li at 1.84–2.02 Å
F ×2 at 0.4196 0.8696 0.4078; neighbours 2 Cu at 1.85–2.24 Å, 1 Li at 2.01 Å
Volume 131.7 Å³ per formula unit, formation energy -2.151 eV/atom